Crystal structure (calculated, machine-learned potential, ±3 kJ/mol per atom)

### Mg6YVO8
Space group P4/mmm (No. 123), 16 atoms in the conventional cell
Cell: a = 4.380 Å, c = 8.723 Å
Y ×1 at 0.0000 0.0000 0.0000
Mg ×1 at 0.5000 0.5000 0.0000
Mg ×1 at 0.5000 0.5000 0.5000
Mg ×4 at 0.0000 0.5000 0.2639
V ×1 at 0.0000 0.0000 0.5000
O ×2 at 0.0000 0.0000 0.2569
O ×2 at 0.5000 0.5000 0.2523
O ×2 at 0.0000 0.5000 0.0000
O ×2 at 0.0000 0.5000 0.5000
Volume 167.4 Å³ per formula unit, formation energy -4324 kJ/mol
Same arrangement of atoms: Mg6ZnVO8, Mg6CoCuO8, LiMg6BiO8, CaMg6CdO8